Crystal structures (calculated, from a machine-learned potential, ±0.05 eV per atom)

MgCo2Pb2La2Sb2O12
Space group P1 (No. 1), 21 atoms in the conventional cell
Cell: a = 5.630 Å, b = 5.728 Å, c = 8.931 Å, α = 96.99 °, β = 90.09 °, γ = 96.06 °
La ×1 at 0.4224 0.4269 0.7671
La ×1 at 0.0633 0.0120 0.2716
Mg ×1 at 0.0013 0.7801 0.9053
Co ×1 at 0.5161 0.0575 0.4758
Co ×1 at 0.0248 0.3658 0.0370
Sb ×1 at 0.5227 0.9650 0.0078
Sb ×1 at 0.0257 0.5511 0.4897
Pb ×1 at 0.5544 0.5259 0.2497
Pb ×1 at 0.8733 0.0708 0.6751
O ×1 at 0.9759 0.4237 0.2716
O ×1 at 0.6428 0.8010 0.8167
O ×1 at 0.0885 0.6379 0.7055
O ×1 at 0.4770 0.0860 0.2213
O ×1 at 0.8251 0.8108 0.4529
O ×1 at 0.6982 0.2643 0.9579
O ×1 at 0.2093 0.2772 0.5096
O ×1 at 0.2891 0.6702 0.0114
O ×1 at 0.2963 0.7688 0.4324
O ×1 at 0.2283 0.0963 0.9375
O ×1 at 0.7114 0.3680 0.5343
O ×1 at 0.7938 0.8147 0.0867
Volume 284.2 Å³ per formula unit, formation energy -40.21 eV per formula unit

MgCo2Pb2La2Sb2O12
Space group P1 (No. 1), 21 atoms in the conventional cell
Cell: a = 5.593 Å, b = 6.093 Å, c = 8.412 Å, α = 92.37 °, β = 92.28 °, γ = 90.90 °
La ×1 at 0.5172 0.5398 0.2332
La ×1 at 0.0482 0.8940 0.7815
Mg ×1 at 0.9089 0.3089 0.5805
Co ×1 at 0.0596 0.6444 0.4264
Co ×1 at 0.5054 0.9956 0.0412
Sb ×1 at 0.9925 0.4701 0.0036
Sb ×1 at 0.4924 0.9925 0.4927
Pb ×1 at 0.4639 0.4179 0.7793
Pb ×1 at 0.9644 0.0232 0.2299
O ×1 at 0.6918 0.0639 0.6895
O ×1 at 0.0787 0.4579 0.2347
O ×1 at 0.3709 0.9271 0.2705
O ×1 at 0.9290 0.5039 0.7716
O ×1 at 0.2100 0.1496 0.5790
O ×1 at 0.6890 0.3019 0.0247
O ×1 at 0.7504 0.7843 0.4238
O ×1 at 0.2813 0.6652 0.9798
O ×1 at 0.3184 0.7327 0.5725
O ×1 at 0.8025 0.7456 0.0385
O ×1 at 0.6462 0.2632 0.4197
O ×1 at 0.1841 0.2013 0.9605
Volume 286.1 Å³ per formula unit, formation energy -40.39 eV per formula unit

MgCo2Pb2La2Sb2O12
Space group P1 (No. 1), 21 atoms in the conventional cell
Cell: a = 5.680 Å, b = 6.387 Å, c = 8.464 Å, α = 98.24 °, β = 92.28 °, γ = 90.11 °
La ×1 at 0.5069 0.4389 0.2114
La ×1 at 0.9842 0.0760 0.7710
Mg ×1 at 0.0211 0.7625 0.4029
Co ×1 at 0.9598 0.3654 0.5249
Co ×1 at 0.4904 0.9979 0.9768
Sb ×1 at 0.0298 0.5853 0.9766
Sb ×1 at 0.4898 0.9995 0.5037
Pb ×1 at 0.5106 0.6009 0.7261
Pb ×1 at 0.9726 0.0970 0.1833
O ×1 at 0.3908 0.9477 0.7282
O ×1 at 0.9235 0.4587 0.3212
O ×1 at 0.5407 0.0934 0.2961
O ×1 at 0.0772 0.4621 0.7528
O ×1 at 0.7742 0.8302 0.5482
O ×1 at 0.3563 0.7048 0.0035
O ×1 at 0.1580 0.1035 0.4983
O ×1 at 0.7312 0.2293 0.0088
O ×1 at 0.6769 0.2441 0.6081
O ×1 at 0.2341 0.2134 0.0271
O ×1 at 0.3555 0.7161 0.4116
O ×1 at 0.8284 0.8129 0.9112
Volume 303.6 Å³ per formula unit, formation energy -41.19 eV per formula unit

MgCoLa2TiO6
Space group Cmmm (No. 65), 22 atoms in the conventional cell
Cell: a = 5.352 Å, b = 12.167 Å, c = 5.598 Å
La ×4 at 0.5000 0.6431 0.0000
Mg ×2 at 0.0000 0.5000 0.5000
Ti ×2 at 0.0000 0.5000 0.0000
Co ×2 at 0.5000 0.5000 0.5000
O ×4 at 0.0000 0.6724 0.0000
O ×8 at 0.7397 0.5000 0.7489
Volume 182.2 Å³ per formula unit, formation energy -30.00 eV per formula unit

CoLa2MnO6
Space group C2/m (No. 12), 20 atoms in the conventional cell
Cell: a = 9.466 Å, b = 5.432 Å, c = 5.539 Å, β = 125.33 °
La ×4 at 0.2506 0.0000 0.2559
Mn ×2 at 0.5000 0.5000 0.5000
Co ×2 at 0.5000 0.0000 0.0000
O ×8 at 0.5406 0.2570 0.3015
O ×4 at 0.7398 0.5000 0.8136
Volume 116.2 Å³ per formula unit, formation energy -28.18 eV per formula unit

CoPb3La5Mn7O24
Space group P1 (No. 1), 40 atoms in the conventional cell
Cell: a = 5.442 Å, b = 7.791 Å, c = 10.848 Å, α = 89.37 °, β = 89.68 °, γ = 89.80 °
La ×1 at 0.4982 0.2516 0.0018
La ×1 at 0.0030 0.2464 0.7506
La ×1 at 0.9972 0.7474 0.2490
La ×1 at 0.4998 0.2484 0.4975
La ×1 at 0.9987 0.7488 0.7495
Mn ×1 at 0.9971 0.0007 0.9999
Mn ×1 at 0.4999 0.9997 0.2496
Mn ×1 at 0.4995 0.5011 0.2503
Mn ×1 at 0.9999 0.5003 0.4996
Mn ×1 at 0.0028 0.0001 0.4995
Mn ×1 at 0.5004 0.4984 0.7499
Mn ×1 at 0.9996 0.5010 0.0005
Co ×1 at 0.5003 0.9967 0.7513
Pb ×1 at 0.0024 0.2521 0.2516
Pb ×1 at 0.5024 0.7558 0.5022
Pb ×1 at 0.5004 0.7532 0.0018
O ×1 at 0.7218 0.4784 0.1100
O ×1 at 0.9693 0.7539 0.0082
O ×1 at 0.2148 0.9753 0.3556
O ×1 at 0.2222 0.5112 0.1381
O ×1 at 0.2857 0.9974 0.1082
O ×1 at 0.5305 0.7518 0.2409
O ×1 at 0.4752 0.2488 0.2580
O ×1 at 0.7262 0.4616 0.6144
O ×1 at 0.7136 0.0075 0.3916
O ×1 at 0.7761 0.4983 0.3627
O ×1 at 0.7825 0.0179 0.1429
O ×1 at 0.0327 0.2480 0.4945
O ×1 at 0.9734 0.7520 0.5109
O ×1 at 0.1967 0.9816 0.8591
O ×1 at 0.2156 0.5014 0.6433
O ×1 at 0.2727 0.0015 0.6041
O ×1 at 0.2730 0.5172 0.3877
O ×1 at 0.5381 0.7379 0.7393
O ×1 at 0.4661 0.2576 0.7613
O ×1 at 0.7278 0.0221 0.8963
O ×1 at 0.7824 0.4866 0.8575
O ×1 at 0.7931 0.0238 0.6363
O ×1 at 0.0355 0.2487 0.9894
O ×1 at 0.2737 0.5176 0.8854
Volume 459.9 Å³ per formula unit, formation energy -96.73 eV per formula unit

Sr2CoLaMnO7
Space group I4mm (No. 107), 24 atoms in the conventional cell
Cell: a = 3.799 Å, c = 19.836 Å
Sr ×2 at 0.0000 0.0000 0.4999
Sr ×2 at 0.5000 0.5000 0.1821
La ×2 at 0.0000 0.0000 0.3196
Mn ×2 at 0.0000 0.0000 0.0962
Co ×2 at 0.5000 0.5000 0.4052
O ×2 at 0.5000 0.5000 0.3059
O ×2 at 0.0000 0.0000 0.1964
O ×2 at 0.0000 0.0000 0.0017
O ×4 at 0.0000 0.5000 0.3994
O ×4 at 0.5000 0.0000 0.0972
Volume 143.2 Å³ per formula unit, formation energy -31.77 eV per formula unit

CoLaN3
Space group C2/m (No. 12), 20 atoms in the conventional cell
Cell: a = 10.783 Å, b = 4.013 Å, c = 7.538 Å, β = 105.07 °
La ×4 at 0.3381 0.5000 0.6980
Co ×4 at 0.0451 0.5000 0.6562
N ×4 at 0.3665 0.0000 0.5263
N ×4 at 0.1088 0.5000 0.8852
N ×4 at 0.3512 0.0000 0.9547
Volume 78.7 Å³ per formula unit, formation energy -2.30 eV per formula unit